Relaxed crystal structures (calculated, ±0.03 eV/atom)

### Ba4CaCu2Cr4F28
Space group C2 (No. 5), 78 atoms in the conventional cell
Cell: a = 13.789 Å, b = 5.252 Å, c = 14.725 Å, β = 91.44 °
Ba ×4 at 0.1878 0.0683 0.3708; neighbours 12 F at 2.66–3.21 Å
Ba ×4 at 0.1789 0.9471 0.8731; neighbours 12 F at 2.57–3.51 Å
Ca ×2 at 0.5000 0.0763 0.5000; neighbours 8 F at 2.28–2.53 Å
Cr ×4 at 0.1251 0.9791 0.1296; neighbours 6 F at 1.75–1.89 Å
Cr ×4 at 0.1227 0.0191 0.6237; neighbours 6 F at 1.87–1.91 Å
Cu ×4 at 0.0056 0.5022 0.7520; neighbours 5 F at 1.82–2.31 Å
F ×4 at 0.2543 0.4197 0.8195; neighbours 1 Cr at 1.83 Å, 3 Ba at 2.81–3.07 Å
F ×4 at 0.2538 0.0824 0.6520; neighbours 1 Cr at 1.87 Å, 3 Ba at 2.70–3.51 Å
F ×4 at 0.0067 0.9325 0.4066; neighbours 1 Cr at 1.88 Å, 1 Ca at 2.33 Å, 1 Ba at 2.66 Å
F ×4 at 0.0765 0.8089 0.2321; neighbours 1 Cr at 1.89 Å, 1 Cu at 1.99 Å, 1 Ba at 2.87 Å
F ×4 at 0.3771 0.7986 0.4580; neighbours 1 Cr at 1.90 Å, 1 Ca at 2.31 Å, 2 Ba at 2.96–3.21 Å
F ×4 at 0.4924 0.5616 0.9070; neighbours 1 Cr at 1.75 Å, 1 Ba at 2.70 Å
F ×4 at 0.1337 0.2698 0.2015; neighbours 1 Cr at 1.86 Å, 2 Ba at 2.79–2.98 Å
F ×4 at 0.1363 0.7291 0.6994; neighbours 1 Cr at 1.89 Å, 1 Cu at 2.31 Å, 2 Ba at 2.79–2.85 Å
F ×4 at 0.0519 0.4406 0.3627; neighbours 1 Cu at 1.88 Å, 1 Ca at 2.28 Å, 1 Ba at 2.71 Å
F ×4 at 0.3618 0.1994 0.9349; neighbours 1 Cr at 1.76 Å, 2 Ba at 2.97–3.18 Å
F ×4 at 0.3169 0.6591 0.9627; neighbours 1 Cr at 1.85 Å, 2 Ba at 2.66–2.74 Å
F ×4 at 0.0870 0.1997 0.7303; neighbours 1 Cr at 1.91 Å, 1 Cu at 1.98 Å, 1 Ba at 2.77 Å
F ×4 at 0.3402 0.3046 0.4743; neighbours 1 Cr at 1.91 Å, 1 Ca at 2.53 Å, 2 Ba at 2.70–2.85 Å
F ×4 at 0.0656 0.5602 0.8619; neighbours 1 Cu at 1.82 Å, 1 Ba at 2.57 Å
Volume 533.0 Å³ per formula unit, formation energy -3.213 eV/atom

### Ba2CaCr2F14
Space group P2/c (No. 13), 38 atoms in the conventional cell
Cell: a = 5.627 Å, b = 5.044 Å, c = 20.393 Å, β = 106.03 °
Ba ×4 at 0.6871 0.2322 0.9294; neighbours 12 F at 2.38–3.17 Å
Ca ×2 at 0.5000 0.2278 0.2500; neighbours 6 F at 2.13–2.43 Å
Cr ×4 at 0.8577 0.1971 0.1168; neighbours 6 F at 1.72–1.87 Å
F ×4 at 0.1945 0.1049 0.9377; neighbours 1 Cr at 1.86 Å, 3 Ba at 2.89–3.11 Å
F ×4 at 0.6685 0.0467 0.1688; neighbours 1 Cr at 1.86 Å, 1 Ca at 2.31 Å, 1 Ba at 2.79 Å
F ×4 at 0.5703 0.3082 0.0555; neighbours 1 Cr at 1.84 Å, 3 Ba at 2.80–3.14 Å
F ×4 at 0.0319 0.6805 0.5567; neighbours 1 Cr at 1.87 Å, 3 Ba at 2.73–3.17 Å
F ×4 at 0.1359 0.9535 0.6684; neighbours 1 Cr at 1.80 Å, 1 Ca at 2.43 Å, 1 Ba at 2.84 Å
F ×4 at 0.1110 0.4872 0.3377; neighbours 1 Cr at 1.72 Å
F ×4 at 0.3978 0.4657 0.6759; neighbours 1 Ca at 2.13 Å, 1 Ba at 2.38 Å
Volume 278.1 Å³ per formula unit, formation energy -3.321 eV/atom

### Ba7Ca2Mn3Cr2O20
Space group C2 (No. 5), 68 atoms in the conventional cell
Cell: a = 10.046 Å, b = 5.803 Å, c = 17.397 Å, β = 101.19 °
Ba ×4 at 0.6126 0.0034 0.3347; neighbours 10 O at 2.65–3.03 Å
Ba ×4 at 0.1454 0.9986 0.9377; neighbours 12 O at 2.91–3.07 Å
Ba ×4 at 0.2270 0.9985 0.1802; neighbours 10 O at 2.65–3.55 Å
Ba ×2 at 0.0000 0.0419 0.5000; neighbours 10 O at 2.76–3.40 Å
Ca ×4 at 0.4265 0.5009 0.2772; neighbours 6 O at 2.17–2.43 Å
Mn ×4 at 0.5493 0.9989 0.1472; neighbours 6 O at 1.84–1.99 Å, 1 Mn at 2.51 Å
Mn ×2 at 0.5000 0.9990 0.0000; neighbours 6 O at 1.90 Å, 2 Mn at 2.51 Å
Cr ×4 at 0.1961 0.5049 0.5903; neighbours 4 O at 1.67–1.72 Å
O ×4 at 0.0072 0.7284 0.7929; neighbours 1 Mn at 1.85 Å, 1 Ca at 2.18 Å, 4 Ba at 2.65–3.06 Å
O ×4 at 0.3758 0.9989 0.0697; neighbours 2 Mn at 1.90–1.99 Å, 4 Ba at 2.65–2.93 Å
O ×4 at 0.1284 0.7498 0.6214; neighbours 1 Cr at 1.71 Å, 1 Ca at 2.43 Å, 3 Ba at 2.82–3.03 Å
O ×4 at 0.6642 0.9496 0.4943; neighbours 1 Cr at 1.67 Å, 3 Ba at 2.74–3.40 Å
O ×4 at 0.5969 0.7780 0.0697; neighbours 2 Mn at 1.90–1.99 Å, 4 Ba at 2.66–2.93 Å
O ×4 at 0.1295 0.2740 0.6323; neighbours 1 Cr at 1.72 Å, 1 Ca at 2.38 Å, 4 Ba at 2.76–3.55 Å
O ×4 at 0.2225 0.4983 0.2070; neighbours 1 Mn at 1.85 Å, 1 Ca at 2.17 Å, 4 Ba at 2.67–3.07 Å
O ×4 at 0.5061 0.7695 0.7930; neighbours 1 Mn at 1.84 Å, 1 Ca at 2.17 Å, 4 Ba at 2.68–3.07 Å
O ×4 at 0.3680 0.5098 0.6264; neighbours 1 Cr at 1.72 Å, 1 Ca at 2.39 Å, 3 Ba at 2.79–3.01 Å
O ×4 at 0.9026 0.7200 0.9303; neighbours 2 Mn at 1.90–1.99 Å, 4 Ba at 2.65–2.92 Å
Volume 497.4 Å³ per formula unit, formation energy -2.739 eV/atom

### BaCaCr4O12
Space group P1 (No. 1), 18 atoms in the conventional cell
Cell: a = 4.926 Å, b = 4.958 Å, c = 11.038 Å, α = 90.27 °, β = 92.54 °, γ = 96.63 °
Ba ×1 at 0.5491 0.5353 0.0037; neighbours 8 O at 2.65–2.98 Å
Ca ×1 at 0.0082 0.0121 0.5027; neighbours 8 O at 2.41–2.69 Å
Cr ×1 at 0.9709 0.5205 0.7616; neighbours 4 O at 1.65–1.77 Å
Cr ×1 at 0.0249 0.4658 0.2983; neighbours 4 O at 1.64–1.78 Å
Cr ×1 at 0.5431 0.9870 0.7027; neighbours 5 O at 1.61–2.12 Å
Cr ×1 at 0.4753 0.0412 0.2336; neighbours 5 O at 1.61–2.14 Å
O ×1 at 0.4217 0.1593 0.8069; neighbours 1 Cr at 1.61 Å, 1 Ba at 2.86 Å
O ×1 at 0.1903 0.1647 0.3101; neighbours 2 Cr at 1.78–1.83 Å, 1 Ca at 2.43 Å
O ×1 at 0.6803 0.8913 0.3202; neighbours 1 Cr at 1.61 Å, 1 Ca at 2.55 Å
O ×1 at 0.6691 0.6803 0.7635; neighbours 2 Cr at 1.76–1.83 Å, 1 Ba at 2.82 Å
O ×1 at 0.8913 0.1949 0.6943; neighbours 2 Cr at 1.77–1.90 Å, 1 Ca at 2.42 Å
O ×1 at 0.6982 0.3757 0.2302; neighbours 2 Cr at 1.75–1.88 Å, 1 Ba at 2.72 Å
O ×1 at 0.2088 0.6702 0.2076; neighbours 2 Cr at 1.65–2.14 Å, 1 Ba at 2.98 Å
O ×1 at 0.1715 0.7268 0.6785; neighbours 2 Cr at 1.65–2.12 Å, 1 Ca at 2.56 Å
O ×1 at 0.9939 0.5351 0.4425; neighbours 1 Cr at 1.64 Å, 2 Ca at 2.45–2.69 Å
O ×1 at 0.0411 0.4889 0.9081; neighbours 1 Cr at 1.65 Å, 2 Ba at 2.66–2.72 Å
O ×1 at 0.4907 0.0262 0.5534; neighbours 1 Cr at 1.67 Å, 2 Ca at 2.41–2.64 Å
O ×1 at 0.4717 0.0247 0.0821; neighbours 1 Cr at 1.67 Å, 2 Ba at 2.65–2.67 Å
Volume 267.5 Å³ per formula unit, formation energy -2.120 eV/atom

### BaCaCr4O8
Space group P-31m (No. 162), 14 atoms in the conventional cell
Cell: a = 5.402 Å, c = 7.647 Å
Ba ×1 at 0.0000 0.0000 0.0000; neighbours 12 O at 2.92–3.12 Å
Ca ×1 at 0.0000 0.0000 0.5000; neighbours 6 O at 2.34 Å
Cr ×4 at 0.3333 0.6667 0.7600; neighbours 4 O at 1.84–1.87 Å
O ×6 at 0.3295 0.3295 0.6977; neighbours 2 Cr at 1.87 Å, 1 Ca at 2.34 Å, 1 Ba at 2.92 Å
O ×2 at 0.3333 0.6667 0.0000; neighbours 2 Cr at 1.84 Å, 3 Ba at 3.12 Å
Volume 193.3 Å³ per formula unit, formation energy -2.253 eV/atom
Same arrangement of atoms: BaSrFe4O8, BaCaNi4O8, BaMgFe4O8, BaCaCu4O8

### Tl2Ba2Ca3Cr4O12
Space group C2/m (No. 12), 46 atoms in the conventional cell
Cell: a = 42.697 Å, b = 3.874 Å, c = 3.892 Å, β = 94.37 °
Ba ×4 at 0.8380 0.0000 0.8609; neighbours 9 O at 2.67–3.01 Å
Ca ×4 at 0.9235 0.0000 0.9362; neighbours 8 O at 2.38–2.60 Å
Ca ×2 at 0.5000 0.5000 0.0000; neighbours 8 O at 2.47 Å
Tl ×4 at 0.7734 0.5000 0.2553; neighbours 4 O at 2.31–2.84 Å
Cr ×4 at 0.9671 0.5000 0.4726; neighbours 4 O at 1.94 Å
Cr ×4 at 0.6166 0.0000 0.5984; neighbours 5 O at 1.85–1.97 Å
O ×4 at 0.6089 0.0000 0.0918; neighbours 2 Cr at 1.97 Å, 2 Ca at 2.38 Å, 2 Ba at 2.98 Å
O ×4 at 0.9639 0.5000 0.9701; neighbours 2 Cr at 1.95 Å, 4 Ca at 2.47–2.59 Å
O ×4 at 0.7789 0.0000 0.5783; neighbours 3 Tl at 2.31–2.37 Å, 1 Ba at 2.67 Å
O ×4 at 0.5361 0.5000 0.5298; neighbours 2 Cr at 1.94 Å, 4 Ca at 2.48–2.60 Å
O ×4 at 0.8914 0.0000 0.4099; neighbours 2 Cr at 1.97 Å, 2 Ca at 2.38 Å, 2 Ba at 2.98–3.01 Å
O ×4 at 0.6600 0.0000 0.6340; neighbours 1 Cr at 1.85 Å, 4 Ba at 2.74–2.76 Å, 1 Tl at 2.84 Å
Volume 321.0 Å³ per formula unit, formation energy -2.284 eV/atom

### Ba2CaCu2Eu2Ti3O14
Space group Pm (No. 6), 24 atoms in the conventional cell
Cell: a = 3.899 Å, b = 3.864 Å, c = 19.480 Å, β = 90.23 °
Ba ×1 at 0.4921 0.5000 0.8133; neighbours 12 O at 2.75–3.07 Å
Ba ×1 at 0.4970 0.5000 0.1857; neighbours 12 O at 2.75–3.16 Å
Ca ×1 at 0.4632 0.5000 0.6111; neighbours 11 O at 2.42–3.03 Å
Eu ×1 at 0.4975 0.5000 0.9998; neighbours 8 O at 2.42–2.44 Å
Eu ×1 at 0.4430 0.5000 0.4004; neighbours 12 O at 2.39–3.06 Å
Ti ×1 at 0.9810 0.0000 0.7026; neighbours 6 O at 1.82–2.10 Å
Ti ×1 at 0.9876 0.0000 0.2988; neighbours 6 O at 1.83–2.06 Å
Ti ×1 at 0.9911 0.0000 0.5019; neighbours 6 O at 1.82–2.08 Å
Cu ×1 at 0.9958 0.0000 0.9158; neighbours 5 O at 1.94–2.33 Å
Cu ×1 at 0.9987 0.0000 0.0842; neighbours 5 O at 1.94–2.35 Å
O ×1 at 0.9960 0.5000 0.9255; neighbours 2 Cu at 1.94 Å, 2 Eu at 2.43 Å, 2 Ba at 2.92 Å
O ×1 at 0.4962 0.0000 0.9251; neighbours 2 Cu at 1.96 Å, 2 Eu at 2.42 Å, 2 Ba at 2.91 Å
O ×1 at 0.9987 0.5000 0.0750; neighbours 2 Cu at 1.94 Å, 2 Eu at 2.44 Å, 2 Ba at 2.90–2.92 Å
O ×1 at 0.4987 0.0000 0.0753; neighbours 2 Cu at 1.96 Å, 2 Eu at 2.43 Å, 2 Ba at 2.89 Å
O ×1 at 0.9973 0.0000 0.7960; neighbours 1 Ti at 1.82 Å, 1 Cu at 2.33 Å, 4 Ba at 2.75–2.78 Å
O ×1 at 0.0063 0.0000 0.2048; neighbours 1 Ti at 1.83 Å, 1 Cu at 2.35 Å, 4 Ba at 2.75–2.79 Å
O ×1 at 0.0221 0.0000 0.5954; neighbours 2 Ti at 1.82–2.10 Å, 4 Ca at 2.60–2.93 Å
O ×1 at 0.0516 0.0000 0.4008; neighbours 2 Ti at 1.99–2.00 Å, 4 Eu at 2.46–3.06 Å
O ×1 at 0.9946 0.5000 0.6921; neighbours 2 Ti at 1.94 Å, 2 Ca at 2.42–2.60 Å, 2 Ba at 3.05–3.07 Å
O ×1 at 0.4983 0.0000 0.6928; neighbours 2 Ti at 1.89–2.03 Å, 2 Ca at 2.51 Å, 2 Ba at 3.04 Å
O ×1 at 0.0186 0.5000 0.3100; neighbours 2 Ti at 1.95 Å, 2 Eu at 2.41–2.86 Å, 2 Ba at 3.06–3.16 Å
O ×1 at 0.5140 0.0000 0.3093; neighbours 2 Ti at 1.86–2.06 Å, 2 Eu at 2.64 Å, 2 Ba at 3.09 Å
O ×1 at 0.0380 0.5000 0.4924; neighbours 2 Ti at 1.95 Å, 2 Eu at 2.39–2.93 Å, 1 Ca at 2.84 Å
O ×1 at 0.5225 0.0000 0.4918; neighbours 2 Ti at 1.84–2.08 Å, 2 Eu at 2.64 Å, 2 Ca at 3.03 Å
Volume 293.5 Å³ per formula unit, formation energy -2.980 eV/atom

### Ba2CaCu3F14
Space group C2/c (No. 15), 80 atoms in the conventional cell
Cell: a = 13.608 Å, b = 5.265 Å, c = 14.538 Å, β = 91.84 °
Ba ×8 at 0.1922 0.0571 0.6191; neighbours 12 F at 2.65–3.21 Å
Ca ×4 at 0.5000 0.0776 0.7500; neighbours 8 F at 2.24–2.50 Å
Cu ×8 at 0.1205 0.0174 0.8762; neighbours 6 F at 1.86–1.90 Å
Cu ×4 at 0.5000 0.0000 0.0000; neighbours 6 F at 1.86–2.25 Å
F ×8 at 0.4912 0.5620 0.3436; neighbours 1 Cu at 1.86 Å, 1 Ca at 2.34 Å, 1 Ba at 2.65 Å
F ×8 at 0.1288 0.2713 0.4522; neighbours 2 Cu at 1.88–2.25 Å, 2 Ba at 2.79–2.83 Å
F ×8 at 0.2491 0.5708 0.5878; neighbours 1 Cu at 1.86 Å, 3 Ba at 2.72–3.21 Å
F ×8 at 0.0579 0.4425 0.6158; neighbours 1 Cu at 1.86 Å, 1 Ca at 2.24 Å, 1 Ba at 2.73 Å
F ×8 at 0.1597 0.8047 0.7786; neighbours 1 Cu at 1.90 Å, 1 Ca at 2.50 Å, 2 Ba at 2.72–2.79 Å
F ×8 at 0.1259 0.2972 0.7971; neighbours 1 Cu at 1.87 Å, 1 Ca at 2.35 Å, 2 Ba at 3.04 Å
F ×8 at 0.4158 0.2939 0.0196; neighbours 2 Cu at 1.89–1.95 Å, 1 Ba at 2.82 Å
Volume 260.2 Å³ per formula unit, formation energy -2.818 eV/atom